# Relaxed crystal structure (computed, ±0.7 kcal/mol per atom)

GdSO4F
Space group Pnma (No. 62), 28 atoms in the conventional cell
Cell: a = 8.410 Å, b = 7.004 Å, c = 6.404 Å
Gd ×4 at 0.4469 0.2500 0.1494; neighbours 2 F at 2.22 Å, 6 O at 2.34–2.56 Å
S ×4 at 0.5927 0.2500 0.6880; neighbours 4 O at 1.45–1.49 Å
O ×4 at 0.4829 0.2500 0.5135; neighbours 1 S at 1.45 Å, 1 Gd at 2.35 Å
O ×8 at 0.4394 0.5837 0.1729; neighbours 1 S at 1.49 Å, 2 Gd at 2.34–2.56 Å
O ×4 at 0.7573 0.2500 0.6222; neighbours 1 S at 1.45 Å, 1 Gd at 2.36 Å
F ×4 at 0.7077 0.2500 0.2007; neighbours 2 Gd at 2.22 Å
Volume 94.3 Å³ per formula unit, formation energy -451 kcal/mol


# Relaxed crystal structures (±5 kJ/mol per atom)

BaUTe4
Space group C2/m (No. 12), 24 atoms in the conventional cell
Cell: a = 16.021 Å, b = 6.254 Å, c = 10.389 Å, β = 129.05 °
Ba ×4; neighbours 9 Te at 3.41–3.62 Å, 3 U at 4.60–4.75 Å, 3 Ba at 4.97–4.99 Å
U ×4; neighbours 8 Te at 3.13–3.28 Å, 3 U at 4.51–4.84 Å, 3 Ba at 4.60–4.75 Å
Te ×8; neighbours 2 Te at 3.13 Å, 2 U at 3.16 Å, 2 Ba at 3.55–3.60 Å
Te ×4; neighbours 1 Te at 2.77 Å, 2 U at 3.28 Å, 2 Ba at 3.51–3.62 Å
Te ×4; neighbours 2 U at 3.13–3.15 Å, 3 Ba at 3.41–3.59 Å
Volume 202.1 Å³ per formula unit, formation energy -736 kJ/mol

CaMg6Ce
Space group Amm2 (No. 38), 16 atoms in the conventional cell
Cell: a = 5.207 Å, b = 7.174 Å, c = 11.465 Å
Ca ×2; neighbours 12 Mg at 3.36–3.60 Å, 2 Ce at 4.24 Å
Ce ×2; neighbours 12 Mg at 3.33–3.59 Å, 2 Ca at 4.24 Å
Mg ×4; neighbours 7 Mg at 3.17–3.39 Å, 2 Ce at 3.33 Å, 2 Ca at 3.36–3.42 Å
Mg ×2; neighbours 8 Mg at 3.16–3.39 Å, 2 Ce at 3.36 Å, 2 Ca at 3.60 Å
Mg ×4; neighbours 7 Mg at 3.09–3.50 Å, 2 Ca at 3.37 Å, 2 Ce at 3.38–3.40 Å
Mg ×2; neighbours 8 Mg at 3.17–3.50 Å, 2 Ca at 3.41 Å, 2 Ce at 3.59 Å
Volume 214.2 Å³ per formula unit, formation energy -45 kJ/mol

Fe38O39
Space group P-1 (No. 2), 77 atoms in the conventional cell
Cell: a = 10.033 Å, b = 10.036 Å, c = 10.066 Å, α = 113.82 °, β = 100.73 °, γ = 114.03 °
Fe ×2; neighbours 6 O at 2.05–2.25 Å
Fe ×2; neighbours 6 O at 2.10–2.21 Å
Fe ×2; neighbours 6 O at 2.05–2.21 Å
Fe ×2; neighbours 6 O at 2.05–2.23 Å
Fe ×2; neighbours 6 O at 2.05–2.26 Å
Fe ×2; neighbours 6 O at 1.98–2.15 Å
Fe ×2; neighbours 6 O at 2.07–2.24 Å
Fe ×2; neighbours 6 O at 2.04–2.20 Å
Fe ×2; neighbours 6 O at 2.04–2.22 Å
Fe ×2; neighbours 6 O at 2.04–2.32 Å
Fe ×2; neighbours 6 O at 2.08–2.19 Å
Fe ×2; neighbours 6 O at 2.07–2.23 Å
Fe ×2; neighbours 6 O at 2.07–2.22 Å
Fe ×2; neighbours 6 O at 2.05–2.24 Å
Fe ×2; neighbours 6 O at 2.06–2.23 Å
Fe ×2; neighbours 6 O at 2.07–2.20 Å
Fe ×2; neighbours 6 O at 2.04–2.31 Å
Fe ×2; neighbours 6 O at 2.07–2.20 Å
Fe ×2; neighbours 6 O at 2.03–2.25 Å
O ×2; neighbours 6 Fe at 2.05–2.17 Å
O ×2; neighbours 6 Fe at 2.06–2.25 Å
O ×2; neighbours 6 Fe at 2.05–2.25 Å
O ×2; neighbours 6 Fe at 2.07–2.32 Å
O ×2; neighbours 6 Fe at 2.07–2.23 Å
O ×2; neighbours 5 Fe at 1.98–2.17 Å
O ×2; neighbours 6 Fe at 2.04–2.24 Å
O ×2; neighbours 5 Fe at 2.04–2.17 Å
O ×2; neighbours 6 Fe at 2.08–2.20 Å
O ×2; neighbours 6 Fe at 2.03–2.26 Å
O ×2; neighbours 6 Fe at 2.06–2.19 Å
O ×2; neighbours 6 Fe at 2.05–2.22 Å
O ×2; neighbours 6 Fe at 2.07–2.25 Å
O ×2; neighbours 6 Fe at 2.06–2.31 Å
O ×2; neighbours 6 Fe at 2.05–2.20 Å
O ×2; neighbours 6 Fe at 2.04–2.23 Å
O ×2; neighbours 6 Fe at 2.06–2.18 Å
O ×2; neighbours 6 Fe at 2.07–2.24 Å
O ×2; neighbours 5 Fe at 2.00–2.16 Å
O ×1; neighbours 6 Fe at 2.03–2.18 Å
Volume 768.7 Å³ per formula unit, formation energy -10308 kJ/mol

Li5V3P8O29
Space group Cc (No. 9), 180 atoms in the conventional cell
Cell: a = 16.469 Å, b = 9.539 Å, c = 14.008 Å, β = 91.50 °
Li ×4; neighbours 4 O at 1.91–2.21 Å
Li ×4; neighbours 4 O at 1.88–2.09 Å
Li ×4; neighbours 4 O at 1.88–2.18 Å
Li ×4; neighbours 4 O at 1.94–2.05 Å
Li ×4; neighbours 4 O at 1.94–2.14 Å
V ×4; neighbours 6 O at 1.78–1.94 Å
V ×4; neighbours 6 O at 1.78–2.03 Å
V ×4; neighbours 6 O at 1.81–2.00 Å
P ×4; neighbours 4 O at 1.48–1.58 Å
P ×4; neighbours 4 O at 1.47–1.59 Å
P ×4; neighbours 4 O at 1.48–1.58 Å
P ×4; neighbours 4 O at 1.48–1.58 Å
P ×4; neighbours 4 O at 1.48–1.60 Å
P ×4; neighbours 4 O at 1.49–1.60 Å
P ×4; neighbours 4 O at 1.50–1.61 Å
P ×4; neighbours 4 O at 1.48–1.57 Å
O ×4; neighbours 1 P at 1.50 Å, 3 Li at 1.94–2.21 Å
O ×4; neighbours 1 P at 1.51 Å, 1 V at 2.00 Å, 1 Li at 2.14 Å
O ×4; neighbours 2 P at 1.59 Å
O ×4; neighbours 1 P at 1.49 Å, 2 Li at 1.95–2.03 Å
O ×4; neighbours 1 P at 1.54 Å, 1 V at 1.84 Å
O ×4; neighbours 1 P at 1.52 Å, 1 V at 1.97 Å, 1 Li at 2.05 Å
O ×4; neighbours 1 P at 1.55 Å, 1 V at 1.83 Å
O ×4; neighbours 1 P at 1.51 Å, 1 V at 1.93 Å
O ×4; neighbours 1 P at 1.48 Å, 2 Li at 1.93–2.04 Å
O ×4; neighbours 1 P at 1.56 Å, 1 V at 1.83 Å
O ×4; neighbours 1 P at 1.53 Å, 1 Li at 1.99 Å, 1 V at 2.03 Å
O ×4; neighbours 1 P at 1.58 Å, 1 V at 1.78 Å
O ×4; neighbours 1 P at 1.58 Å, 1 V at 1.78 Å
O ×4; neighbours 1 P at 1.48 Å, 1 Li at 1.98 Å
O ×4; neighbours 2 P at 1.58–1.60 Å
O ×4; neighbours 1 P at 1.48 Å, 2 Li at 1.88–1.94 Å
O ×4; neighbours 1 P at 1.55 Å, 1 V at 1.94 Å, 1 Li at 2.18 Å
O ×4; neighbours 1 P at 1.47 Å, 1 Li at 1.88 Å
O ×4; neighbours 1 P at 1.51 Å, 1 V at 1.93 Å
O ×4; neighbours 1 P at 1.54 Å, 1 V at 1.91 Å, 1 Li at 2.09 Å
O ×4; neighbours 1 P at 1.57 Å, 1 V at 1.81 Å
O ×4; neighbours 1 P at 1.52 Å, 1 V at 1.93 Å
O ×4; neighbours 1 P at 1.48 Å, 2 Li at 1.91–2.01 Å
O ×4; neighbours 2 P at 1.58–1.61 Å
O ×4; neighbours 1 P at 1.51 Å, 1 V at 1.94 Å
O ×4; neighbours 1 P at 1.54 Å, 1 V at 1.96 Å, 1 Li at 2.02 Å
O ×4; neighbours 1 P at 1.52 Å, 1 V at 1.92 Å
O ×4; neighbours 1 P at 1.55 Å, 1 V at 1.81 Å
O ×4; neighbours 1 P at 1.48 Å, 1 Li at 1.97 Å
Volume 550.0 Å³ per formula unit, formation energy -10780 kJ/mol

Na7Ca2La2P5SO24
Space group P1 (No. 1), 123 atoms in the conventional cell
Cell: a = 9.186 Å, b = 9.298 Å, c = 21.892 Å, α = 89.06 °, β = 89.68 °, γ = 60.88 °
Na: neighbours 5 to 8 O at 2.16–3.04 Å
Ca: neighbours 6 to 8 O at 2.18–2.97 Å
La: neighbours 8 to 9 O at 2.36–2.80 Å
P: neighbours 4 O at 1.51–1.57 Å
S: neighbours 4 O at 1.47 Å
O: neighbours 0 to 1 S at 1.47 Å, 0 to 2 La at 2.36–2.80 Å, 0 to 2 Ca at 2.18–2.97 Å, 1 to 3 Na at 2.16–3.04 Å, 0 to 1 P at 1.51–1.57 Å
Volume 544.4 Å³ per formula unit, formation energy -11168 kJ/mol

Cs3Tl2Br9
Space group P-3m1 (No. 164), 14 atoms in the conventional cell
Cell: a = 7.653 Å, c = 9.398 Å
Cs ×2; neighbours 12 Br at 3.83–3.88 Å
Cs ×1; neighbours 12 Br at 3.78–3.83 Å
Tl ×2; neighbours 6 Br at 2.61–2.88 Å
Br ×3; neighbours 2 Tl at 2.88 Å, 4 Cs at 3.83 Å
Br ×6; neighbours 1 Tl at 2.61 Å, 4 Cs at 3.78–3.88 Å
Volume 476.7 Å³ per formula unit, formation energy -1702 kJ/mol
Same arrangement of atoms: Cs3Bi2Cl9, Cs3Sb2Cl9, Cs3Bi2Br9, Cs3Fe2Cl9